## Relaxed crystal structures (calculated, from a machine-learned potential, ±0.03 eV/atom)

### Na10Zn6Hf2Si3S9O48
Space group P1 (No. 1), 234 atoms in the conventional cell
Cell: a = 8.911 Å, b = 15.203 Å, c = 21.816 Å, α = 90.01 °, β = 90.21 °, γ = 90.42 °
Na: neighbours 5 to 9 O at 2.23–3.05 Å
Hf: neighbours 6 to 7 O at 1.92–2.29 Å
Zn: neighbours 4 to 6 O at 1.85–2.35 Å
Si: neighbours 4 O at 1.59–1.67 Å
S: neighbours 4 O at 1.44–1.53 Å
O: neighbours 0 to 1 Si at 1.59–1.67 Å, 0 to 1 Zn at 1.85–2.35 Å, 0 to 3 Na at 2.23–3.05 Å, 0 to 1 S at 1.44–1.53 Å, 0 to 1 Hf at 1.92–2.29 Å
Volume 985.1 Å³ per formula unit, formation energy -2.145 eV/atom

### Na6Zn2Hf6Si5S7O48
Space group P1 (No. 1), 222 atoms in the conventional cell
Cell: a = 8.861 Å, b = 15.263 Å, c = 22.699 Å, α = 89.61 °, β = 89.89 °, γ = 89.86 °
Na: neighbours 5 to 8 O at 2.24–3.03 Å
Hf: neighbours 6 O at 1.90–2.28 Å
Zn: neighbours 3 to 6 O at 1.85–2.32 Å
Si: neighbours 4 O at 1.57–1.67 Å
S: neighbours 4 O at 1.43–1.52 Å
O: neighbours 0 to 1 S at 1.43–1.52 Å, 0 to 1 Hf at 1.90–2.28 Å, 0 to 1 Si at 1.57–1.67 Å, 0 to 3 Na at 2.24–3.03 Å, 0 to 1 Zn at 1.85–2.32 Å
Volume 1023.4 Å³ per formula unit, formation energy -2.533 eV/atom

## Relaxed crystal structures (±3 kJ/mol per atom)

### Na6Zn4Hf4Si3S9O48
Space group P1 (No. 1), 222 atoms in the conventional cell
Cell: a = 8.769 Å, b = 15.299 Å, c = 22.318 Å, α = 89.89 °, β = 89.51 °, γ = 89.83 °
Na: neighbours 5 to 9 O at 2.24–3.03 Å
Hf: neighbours 6 O at 1.89–2.25 Å
Zn: neighbours 4 to 6 O at 1.83–2.35 Å
Si: neighbours 4 O at 1.56–1.67 Å
S: neighbours 4 O at 1.43–1.51 Å
O: neighbours 0 to 1 S at 1.43–1.51 Å, 0 to 1 Zn at 1.83–2.35 Å, 0 to 2 Na at 2.24–3.03 Å, 0 to 1 Hf at 1.89–2.25 Å, 0 to 1 Si at 1.56–1.67 Å
Volume 998.0 Å³ per formula unit, formation energy -16209 kJ/mol

### Na2Zn2Hf6Si3S9O48
Space group P1 (No. 1), 210 atoms in the conventional cell
Cell: a = 8.771 Å, b = 15.250 Å, c = 22.472 Å, α = 89.51 °, β = 89.90 °, γ = 89.96 °
Na: neighbours 6 O at 2.25–2.92 Å
Hf: neighbours 6 O at 1.87–2.23 Å
Zn: neighbours 5 to 6 O at 1.85–2.30 Å
Si: neighbours 4 O at 1.57–1.67 Å
S: neighbours 4 O at 1.43–1.50 Å
O: neighbours 0 to 1 Si at 1.57–1.67 Å, 0 to 1 Zn at 1.85–2.30 Å, 0 to 1 Na at 2.25–2.92 Å, 0 to 1 Hf at 1.87–2.23 Å, 0 to 1 S at 1.43–1.50 Å
Volume 1001.9 Å³ per formula unit, formation energy -16183 kJ/mol

### Na6ZnHf3Si4S2O24
Space group P1 (No. 1), 120 atoms in the conventional cell
Cell: a = 8.987 Å, b = 9.022 Å, c = 22.486 Å, α = 89.42 °, β = 89.31 °, γ = 60.25 °
Na: neighbours 5 to 8 O at 2.24–3.05 Å
Hf: neighbours 6 O at 1.95–2.35 Å
Zn: neighbours 3 to 6 O at 1.88–2.22 Å
Si: neighbours 4 O at 1.58–1.66 Å
S: neighbours 4 O at 1.44–1.51 Å
O: neighbours 0 to 1 S at 1.44–1.51 Å, 0 to 1 Zn at 1.88–2.22 Å, 0 to 3 Na at 2.24–3.05 Å, 0 to 1 Si at 1.58–1.66 Å, 0 to 1 Hf at 1.95–2.35 Å
Volume 527.6 Å³ per formula unit, formation energy -10545 kJ/mol